Polymorphs of Na3MnO3 (calculated, machine-learned potential, ±5 kJ/mol)

A) P2_1/c, 94.4 Å³ per formula unit, energy above the lowest 28.8 kJ/mol
   Na: 4 to 5 O at 2.26–2.55 Å
   Mn: 4 O at 1.82–2.05 Å
   O: 1 to 2 Mn at 1.82–2.05 Å, 4 to 5 Na at 2.26–2.55 Å
B) P2_1/c, 98.2 Å³ per formula unit, energy above the lowest 43.0 kJ/mol
   Na: 4 to 5 O at 2.22–2.90 Å
   Mn: 4 O at 1.82–2.19 Å
   O: 1 to 2 Mn at 1.82–2.19 Å, 3 to 5 Na at 2.22–2.90 Å
C) P-1, 97.2 Å³ per formula unit, energy above the lowest 28.7 kJ/mol
   Na: 4 to 5 O at 2.24–2.98 Å
   Mn: 4 O at 1.82–2.06 Å
   O: 1 to 2 Mn at 1.82–2.06 Å, 4 to 5 Na at 2.24–2.98 Å
D) Cmce, 91.2 Å³ per formula unit, energy above the lowest 11.7 kJ/mol
   Na: 4 to 6 O at 2.24–2.84 Å
   Mn: 4 O at 1.84–1.93 Å
   O: 1 to 2 Mn at 1.84–1.93 Å, 3 to 6 Na at 2.24–2.84 Å
E) P4_2/mnm, 97.1 Å³ per formula unit, energy above the lowest 15.1 kJ/mol
   Na: 4 O at 2.20–2.58 Å
   Mn: 4 O at 1.85–1.95 Å
   O: 1 to 2 Mn at 1.85–1.95 Å, 4 Na at 2.20–2.58 Å
F) P2_1/c, 94.6 Å³ per formula unit, energy above the lowest 0.0 kJ/mol
   Na: 5 O at 2.25–2.81 Å
   Mn: 4 O at 1.84–1.93 Å
   O: 1 to 2 Mn at 1.84–1.93 Å, 4 to 6 Na at 2.25–2.81 Å


Polymorphs of Na2MgMn2O4 (±6 kJ/mol)

A) Cm, 109.8 Å³ per formula unit, relative energy 36.3 kJ/mol; a = 10.751 Å, b = 2.972 Å, c = 7.773 Å, β = 117.8 °
   Na: 4 to 6 O at 2.26–2.72 Å
   Mg: 4 O at 1.93–2.05 Å
   Mn: 4 to 5 O at 1.96–2.24 Å
   O: 0 to 2 Mg at 1.93–2.05 Å, 2 to 3 Mn at 1.96–2.24 Å, 2 to 3 Na at 2.26–2.72 Å
B) C2/m, 109.1 Å³ per formula unit, relative energy 6.8 kJ/mol; a = 12.844 Å, b = 3.162 Å, c = 5.372 Å, β = 90.2 °
   Na: 5 O at 2.32–2.47 Å
   Mg: 6 O at 2.12–2.39 Å
   Mn: 4 O at 2.00–2.11 Å, 1 Mn at 2.66 Å
   O: 2 Mn at 2.00–2.11 Å, 1 to 2 Mg at 2.12–2.39 Å, 2 to 3 Na at 2.32–2.47 Å
C) Cm, 110.7 Å³ per formula unit, relative energy 0.0 kJ/mol; a = 13.042 Å, b = 3.213 Å, c = 5.283 Å, β = 90.9 °
   Na: 6 O at 2.34–3.02 Å
   Mg: 4 O at 1.94–2.03 Å
   Mn: 4 to 6 O at 2.01–2.51 Å
   O: 0 to 2 Mg at 1.94–2.03 Å, 1 to 3 Mn at 2.01–2.51 Å, 2 to 4 Na at 2.34–3.02 Å


Polymorphs of Na8MgMn2O8 (±7 meV/atom)

1) P1, 246.7 Å³ per formula unit, energy above the lowest 0 meV/atom
   Na: 4 to 6 O at 2.23–3.05 Å
   Mg: 4 O at 1.94–1.98 Å
   Mn: 4 O at 1.86–1.95 Å
   O: 1 Mn at 1.86–1.95 Å, 4 to 6 Na at 2.23–3.05 Å, 0 to 1 Mg at 1.94–1.98 Å

2) P1, 260.2 Å³ per formula unit, energy above the lowest 10 meV/atom
   Na: 4 to 5 O at 2.15–2.92 Å
   Mg: 4 O at 1.95–2.00 Å
   Mn: 4 O at 1.83–2.00 Å
   O: 1 Mn at 1.83–2.00 Å, 3 to 6 Na at 2.15–2.92 Å, 0 to 1 Mg at 1.95–2.00 Å

3) P1, 257.7 Å³ per formula unit, energy above the lowest 14 meV/atom
   Na: 4 to 6 O at 2.15–2.95 Å
   Mg: 4 O at 1.99–2.04 Å
   Mn: 4 O at 1.81–2.02 Å
   O: 1 Mn at 1.81–2.02 Å, 0 to 1 Mg at 1.99–2.04 Å, 4 to 5 Na at 2.15–2.95 Å

4) P1, 262.1 Å³ per formula unit, energy above the lowest 43 meV/atom
   Na: 4 to 5 O at 2.14–2.89 Å
   Mg: 4 O at 1.95–2.06 Å
   Mn: 4 O at 1.83–1.99 Å
   O: 1 Mn at 1.83–1.99 Å, 0 to 1 Mg at 1.95–2.06 Å, 4 to 5 Na at 2.14–2.89 Å